## AgCrSe2 polymorphs (calculated, machine-learned potential, ±0.6 kcal/mol)

1) R3m, 79.9 Å³ per formula unit, energy above the lowest 17.8 kcal/mol
   Cr: 6 Se at 2.50–2.58 Å
   Ag: 4 Se at 2.51–2.79 Å
   Se: 3 Cr at 2.50 Å, 1 Ag at 2.51 Å
   Se: 3 Cr at 2.58 Å, 3 Ag at 2.79 Å

2) R3m, 82.4 Å³ per formula unit, energy above the lowest 0.0 kcal/mol
   Cr: 6 Se at 2.51–2.55 Å
   Ag: 4 Se at 2.51–2.76 Å
   Se: 3 Cr at 2.51 Å, 1 Ag at 2.51 Å
   Se: 3 Cr at 2.55 Å, 3 Ag at 2.76 Å